## Crystal structures (calculated, from a machine-learned potential, ±5 kJ/mol per atom)

Cs2V2H2O7
Space group Pbcm (No. 57), 52 atoms in the conventional cell
Cell: a = 5.621 Å, b = 18.079 Å, c = 8.992 Å
Cs ×4 at 0.5929 0.0332 0.2500; neighbours 9 O at 2.98–3.56 Å
Cs ×4 at 0.5823 0.2965 0.2500; neighbours 10 O at 3.15–3.37 Å
V ×8 at 0.1109 0.3388 0.5620; neighbours 4 O at 1.64–1.81 Å
H ×8 at 0.9682 0.4348 0.1654; neighbours 1 O at 0.97 Å
O ×4 at 0.2155 0.3509 0.7500; neighbours 2 V at 1.80 Å, 2 Cs at 2.98–3.37 Å
O ×8 at 0.8200 0.3410 0.5552; neighbours 1 V at 1.64 Å, 3 Cs at 3.14–3.32 Å
O ×4 at 0.2195 0.2500 0.5000; neighbours 2 V at 1.81 Å, 2 Cs at 3.15 Å
O ×8 at 0.2225 0.4041 0.4541; neighbours 1 V at 1.65 Å, 3 Cs at 3.14–3.56 Å
O ×4 at 0.8689 0.4478 0.2500; neighbours 2 H at 0.97 Å, 3 Cs at 3.02–3.40 Å
Volume 228.4 Å³ per formula unit, formation energy -2702 kJ/mol

Cs3PtH5
Space group P4/mbm (No. 127), 18 atoms in the conventional cell
Cell: a = 8.006 Å, c = 6.152 Å
Cs ×2 at 0.0000 0.0000 0.0000; neighbours 10 H at 3.08–3.47 Å
Cs ×4 at 0.6852 0.1852 0.5000; neighbours 8 H at 2.92–3.08 Å
H ×2 at 0.0000 0.0000 0.5000; neighbours 6 Cs at 2.92–3.08 Å
H ×8 at 0.1042 0.6042 0.8132; neighbours 1 Pt at 1.65 Å, 5 Cs at 3.07–3.47 Å
Pt ×2 at 0.0000 0.5000 0.0000; neighbours 4 H at 1.65 Å
Volume 197.2 Å³ per formula unit, formation energy -321 kJ/mol
Same arrangement of atoms: Rb3PdH5, Rb3PtH5, K3PtH5, Cs3PdH5

Cs2PtH6
Space group Fm-3m (No. 225), 36 atoms in the conventional cell
Cell: a = 8.817 Å
Cs ×8 at 0.2500 0.7500 0.7500; neighbours 12 H at 3.17 Å
H ×24 at 0.0000 0.0000 0.3142; neighbours 1 Pt at 1.64 Å, 4 Cs at 3.17 Å
Pt ×4 at 0.0000 0.0000 0.5000; neighbours 6 H at 1.64 Å
Volume 171.3 Å³ per formula unit, formation energy -346 kJ/mol
Same arrangement of atoms: Rb2SiF6, K2PtH6

CsHS
Space group I4/m (No. 87), 24 atoms in the conventional cell
Cell: a = 8.161 Å, c = 8.975 Å
Cs ×4 at 0.5000 0.0000 0.2500; neighbours 8 S at 3.62–3.70 Å
Cs ×4 at 0.0000 0.0000 0.2663; neighbours 8 S at 3.59–3.72 Å
H ×8 at 0.7424 0.5867 0.5000; neighbours 1 S at 1.35 Å
S ×8 at 0.2481 0.7431 0.5000; neighbours 1 H at 1.35 Å, 8 Cs at 3.59–3.72 Å
Volume 74.7 Å³ per formula unit, formation energy -280 kJ/mol

Cs2TlSiH6
Space group Fm-3m (No. 225), 40 atoms in the conventional cell
Cell: a = 8.748 Å
Cs ×8 at 0.7500 0.7500 0.7500; neighbours 12 H at 3.14 Å
Tl ×4 at 0.0000 0.0000 0.5000; neighbours 6 H at 2.75 Å
Si ×4 at 0.5000 0.5000 0.0000; neighbours 6 H at 1.63 Å
H ×24 at 0.6858 0.5000 0.0000; neighbours 1 Si at 1.63 Å, 1 Tl at 2.75 Å, 4 Cs at 3.14 Å
Volume 167.4 Å³ per formula unit, formation energy -69 kJ/mol

CsTmH3
Space group Pm-3m (No. 221), 5 atoms in the conventional cell
Cell: a = 4.580 Å
Cs ×1 at 0.5000 0.5000 0.5000; neighbours 12 H at 3.24 Å
Tm ×1 at 0.0000 0.0000 0.0000; neighbours 6 H at 2.29 Å
H ×3 at 0.5000 0.0000 0.0000; neighbours 2 Tm at 2.29 Å, 4 Cs at 3.24 Å
Volume 96.0 Å³ per formula unit, formation energy -166 kJ/mol
Same arrangement of atoms: InSiO3, BePrO3, KYO3, BaAlO3

* * *

### Cs2TmH4
Space group I4/mmm (No. 139), 14 atoms in the conventional cell
Cell: a = 4.548 Å, c = 15.372 Å
Cs ×4 at 0.0000 0.0000 0.3508
Tm ×2 at 0.5000 0.5000 0.5000
H ×4 at 0.0000 0.0000 0.1497
H ×4 at 0.0000 0.5000 0.0000
Volume 159.0 Å³ per formula unit, formation energy -222 kJ/mol

---

### CsYbH3
Space group Pm-3m (No. 221), 5 atoms in the conventional cell
Cell: a = 4.575 Å
Cs ×1 at 0.5000 0.5000 0.5000
Yb ×1 at 0.0000 0.0000 0.0000
H ×3 at 0.5000 0.0000 0.0000
Volume 95.8 Å³ per formula unit, formation energy -216 kJ/mol

---

### Cs2ZnH4
Space group Pnma (No. 62), 28 atoms in the conventional cell
Cell: a = 8.439 Å, b = 6.208 Å, c = 10.899 Å
Cs ×4 at 0.6605 0.2500 0.0954
Cs ×4 at 0.9828 0.2500 0.8148
Zn ×4 at 0.7451 0.2500 0.4154
H ×8 at 0.8173 0.4697 0.3472
H ×4 at 0.5478 0.2500 0.4043
H ×4 at 0.3074 0.2500 0.9386
Volume 142.7 Å³ per formula unit, formation energy -212 kJ/mol

---

### Cs3ZnH5
Space group I4/mcm (No. 140), 36 atoms in the conventional cell
Cell: a = 8.096 Å, c = 12.082 Å
Cs ×8 at 0.1782 0.6782 0.5000
Cs ×4 at 0.0000 0.0000 0.2500
Zn ×4 at 0.5000 0.0000 0.2500
H ×16 at 0.6183 0.1183 0.3316
H ×4 at 0.5000 0.5000 0.0000
Volume 198.0 Å³ per formula unit, formation energy -261 kJ/mol

---

### Cs2HfI6
Space group Fm-3m (No. 225), 36 atoms in the conventional cell
Cell: a = 11.500 Å
Cs ×8 at 0.7500 0.7500 0.7500
Hf ×4 at 0.0000 0.5000 0.0000
I ×24 at 0.5000 0.7538 0.0000
Volume 380.2 Å³ per formula unit, formation energy -1268 kJ/mol

---

### CsMg6Hf
Space group P-6m2 (No. 187), 8 atoms in the conventional cell
Cell: a = 6.743 Å, c = 5.315 Å
Cs ×1 at 0.6667 0.3333 0.5000
Hf ×1 at 0.0000 0.0000 0.0000
Mg ×3 at 0.6899 0.8449 0.5000
Mg ×3 at 0.0254 0.5127 0.0000
Volume 209.3 Å³ per formula unit, formation energy 272 kJ/mol

---

### CsMg6HfO7
Space group P4mm (No. 99), 15 atoms in the conventional cell
Cell: a = 4.062 Å, c = 13.815 Å
Cs ×1 at 0.0000 0.0000 0.1056
Hf ×1 at 0.5000 0.5000 0.9256
Mg ×1 at 0.0000 0.0000 0.5653
Mg ×1 at 0.5000 0.5000 0.5712
Mg ×2 at 0.0000 0.5000 0.3870
Mg ×2 at 0.0000 0.5000 0.7469
O ×1 at 0.0000 0.0000 0.7040
O ×1 at 0.5000 0.5000 0.0617
O ×1 at 0.5000 0.5000 0.7140
O ×2 at 0.0000 0.5000 0.8871
O ×2 at 0.0000 0.5000 0.5303
Volume 227.9 Å³ per formula unit, formation energy -3679 kJ/mol

---

### CsMg14HfO15
Space group Pmm2 (No. 25), 31 atoms in the conventional cell
Cell: a = 4.276 Å, b = 8.761 Å, c = 8.924 Å
Cs ×1 at 0.0000 0.0000 0.9337
Hf ×1 at 0.0000 0.5000 0.4931
Mg ×1 at 0.0000 0.5000 0.0152
Mg ×1 at 0.0000 0.0000 0.4968
Mg ×2 at 0.5000 0.7466 0.0160
Mg ×2 at 0.5000 0.7555 0.4910
Mg ×1 at 0.5000 0.0000 0.7077
Mg ×1 at 0.5000 0.5000 0.7681
Mg ×1 at 0.5000 0.0000 0.2595
Mg ×1 at 0.5000 0.5000 0.2439
Mg ×2 at 0.0000 0.7344 0.7492
Mg ×2 at 0.0000 0.7621 0.2424
O ×1 at 0.0000 0.5000 0.7461
O ×1 at 0.0000 0.0000 0.2762
O ×1 at 0.0000 0.5000 0.2519
O ×2 at 0.5000 0.7457 0.7517
O ×2 at 0.5000 0.7420 0.2567
O ×1 at 0.5000 0.0000 0.0479
O ×1 at 0.5000 0.5000 0.0044
O ×1 at 0.5000 0.0000 0.4861
O ×1 at 0.5000 0.5000 0.4974
O ×2 at 0.0000 0.7195 0.0102
O ×2 at 0.0000 0.7389 0.4936
Volume 334.3 Å³ per formula unit, formation energy -7807 kJ/mol